Relaxed crystal structure (computed, ±1.2 kcal/mol per atom)

### DyPtAs
Space group P6_3/mmc (No. 194), 12 atoms in the conventional cell
Cell: a = 4.243 Å, c = 15.072 Å
Dy ×2 at 0.0000 0.0000 0.0000; neighbours 6 As at 3.02 Å, 6 Pt at 3.18 Å, 8 Dy at 3.77–4.24 Å
Dy ×2 at 0.0000 0.0000 0.7500; neighbours 6 Pt at 3.01 Å, 6 As at 3.17 Å, 8 Dy at 3.77–4.24 Å
As ×4 at 0.6667 0.3333 0.3833; neighbours 3 Pt at 2.46 Å, 6 Dy at 3.02–3.17 Å
Pt ×4 at 0.6667 0.3333 0.8655; neighbours 3 As at 2.46 Å, 6 Dy at 3.01–3.18 Å
Volume 58.7 Å³ per formula unit, formation energy -92 kcal/mol

DyPt2Si2 polymorphs (±3 kJ/mol)

A) Fmmm, 83.9 Å³ per formula unit, relative energy 27.8 kJ/mol; a = 5.631 Å, b = 6.069 Å, c = 9.820 Å
   Dy (0.000, 0.000, 0.000): 10 Si at 3.04–3.75 Å, 8 Pt at 3.21 Å, 4 Dy at 4.14 Å
   Si (0.000, 0.000, 0.618): 1 Si at 2.32 Å, 4 Pt at 2.44 Å, 5 Dy at 3.04–3.75 Å
   Pt (0.750, 0.250, 0.750): 4 Si at 2.44 Å, 4 Pt at 2.82–3.03 Å, 4 Dy at 3.21 Å
B) I4/mmm, 86.4 Å³ per formula unit, relative energy 52.3 kJ/mol; a = 4.199 Å, c = 9.806 Å
   Dy (0.000, 0.000, 0.000): 8 Si at 3.23 Å, 10 Pt at 3.25–3.58 Å, 4 Dy at 4.20 Å
   Si (0.000, 0.500, 0.750): 4 Pt at 2.39 Å, 4 Dy at 3.23 Å
   Pt (0.000, 0.000, 0.634): 4 Si at 2.39 Å, 1 Pt at 2.64 Å, 5 Dy at 3.25–3.58 Å
C) P4/nmm, 84.1 Å³ per formula unit, relative energy 0.0 kJ/mol; a = 4.133 Å, c = 9.843 Å; origin choice 2
   Dy (0.250, 0.250, 0.253): 8 Si at 3.14–3.19 Å, 9 Pt at 3.16–3.66 Å, 4 Dy at 4.13 Å
   Si (0.250, 0.750, 0.500): 4 Pt at 2.40 Å, 4 Dy at 3.19 Å
   Si (0.250, 0.250, 0.865): 5 Pt at 2.36–2.46 Å, 4 Dy at 3.14 Å
   Pt (0.250, 0.750, 0.000): 4 Si at 2.46 Å, 4 Pt at 2.92 Å, 4 Dy at 3.24 Å
   Pt (0.250, 0.250, 0.625): 5 Si at 2.36–2.40 Å, 5 Dy at 3.16–3.66 Å

Rb3DyO3 polymorphs (±7 meV/atom)

a) C2/m, 164.6 Å³ per formula unit, energy above the lowest 13 meV/atom
   Rb: 5 O at 2.63–3.12 Å
   Rb: 6 O at 2.78–3.45 Å
   Rb: 6 O at 2.84–3.46 Å
   Dy: 4 O at 2.10–2.20 Å
   O: 2 Dy at 2.17–2.20 Å, 5 Rb at 2.63–3.46 Å
   O: 1 Dy at 2.10 Å, 6 Rb at 2.78–3.20 Å
b) P2_1/c, 164.7 Å³ per formula unit, energy above the lowest 0 meV/atom
   Rb: 4 O at 2.75–2.94 Å
   Rb: 6 O at 2.76–3.57 Å
   Rb: 5 O at 2.70–3.32 Å
   Dy: 4 O at 2.09–2.21 Å
   O: 1 Dy at 2.11 Å, 6 Rb at 2.76–3.57 Å
   O: 2 Dy at 2.20 Å, 4 Rb at 2.80–3.48 Å
   O: 1 Dy at 2.09 Å, 5 Rb at 2.70–3.52 Å